Polymorphs of Ba4Cu6PrYO14 (computed, ±7 meV/atom)

a) P-4m2, 345.4 Å³ per formula unit, relative energy 1 meV/atom; a = 3.851 Å, c = 23.287 Å
   Ba: 10 O at 2.74–2.98 Å
   Pr: 8 O at 2.43–2.45 Å
   Y: 8 O at 2.38–2.40 Å
   Cu: 4 to 5 O at 1.84–2.28 Å
   O: 2 Cu at 1.84–2.28 Å, 2 to 4 Ba at 2.74–2.98 Å, 0 to 2 Y at 2.38–2.40 Å, 0 to 2 Pr at 2.43–2.45 Å
b) Pmmm, 345.2 Å³ per formula unit, relative energy 0 meV/atom; a = 3.822 Å, b = 3.878 Å, c = 23.291 Å
   Ba: 10 O at 2.73–2.97 Å
   Pr: 8 O at 2.43–2.45 Å
   Y: 8 O at 2.38–2.40 Å
   Cu: 4 to 5 O at 1.84–2.28 Å
   O: 2 Cu at 1.84–2.28 Å, 0 to 2 Y at 2.38–2.40 Å, 2 to 4 Ba at 2.73–2.97 Å, 0 to 2 Pr at 2.43–2.45 Å
c) Cmmm, 345.2 Å³ per formula unit, relative energy 0 meV/atom; a = 7.643 Å, b = 23.284 Å, c = 3.880 Å
   Ba: 10 O at 2.74–3.00 Å
   Pr: 8 O at 2.43–2.45 Å
   Y: 8 O at 2.37–2.40 Å
   Cu: 4 to 5 O at 1.85–2.26 Å
   O: 2 Cu at 1.85–2.26 Å, 2 to 4 Ba at 2.74–3.00 Å, 0 to 2 Y at 2.37–2.40 Å, 0 to 2 Pr at 2.43–2.45 Å

---

ZnPrZ2O6, Z = Cr, Mn, Fe and Co, space group Pmn2_1 (No. 31) (±3 kJ/mol per atom)

| compound | a (Å) | b (Å) | c (Å) | formation energy from the elements (kJ/mol) |
| --- | --- | --- | --- | --- |
| ZnPrCr2O6 | 7.532 | 5.309 | 5.206 | -2385 |
| ZnPrMn2O6 | 7.529 | 5.328 | 5.202 | -2272 |
| ZnPrFe2O6 | 7.592 | 5.365 | 5.227 | -2027 |
| ZnPrCo2O6 | 7.290 | 5.238 | 5.071 | -1819 |

---

TPrZn2, T = La, Nd, Eu and Er, space group Fm-3m (No. 225) (±0.05 eV per atom)

| compound | a (Å) | T–Zn distance (Å) | formation energy from the elements (eV per formula unit) |
| --- | --- | --- | --- |
| LaPrZn2 | 7.408 | 3.21 | -1.23 |
| NdPrZn2 | 7.293 | 3.16 | -1.37 |
| EuPrZn2 | 7.418 | 3.21 | -1.04 |
| ErPrZn2 | 7.177 | 3.11 | -1.37 |

---

Crystal structures (±0.07 eV/atom)

### Pr2Zn17
Space group R-3m (No. 166), 57 atoms in the conventional cell
Cell: a = 9.006 Å, c = 13.197 Å
Pr ×6 at 0.6667 0.3333 0.9976
Zn ×18 at 0.5037 0.0073 0.8465
Zn ×6 at 0.6667 0.3333 0.4323
Zn ×9 at 0.8333 0.6667 0.1667
Zn ×18 at 0.7061 0.0000 0.0000
Volume 309.0 Å³ per formula unit, formation energy -0.279 eV/atom
Same arrangement of atoms: Ba2Mg17, Dy2Zn17, Nd2Zn17, Gd2Zn17

---

### PrZn5
Space group P6/mmm (No. 191), 6 atoms in the conventional cell
Cell: a = 5.368 Å, c = 4.227 Å
Pr ×1 at 0.0000 0.0000 0.0000
Zn ×3 at 0.0000 0.5000 0.5000
Zn ×2 at 0.3333 0.6667 0.0000
Volume 105.5 Å³ per formula unit, formation energy -0.321 eV/atom
Same arrangement of atoms: Be5Hf, SrZn5, CeZn5, Be5Sc

---

### Pr3Zn11
Space group Immm (No. 71), 28 atoms in the conventional cell
Cell: a = 4.479 Å, b = 8.807 Å, c = 13.281 Å
Pr ×2 at 0.5000 0.5000 0.5000
Pr ×4 at 0.5000 0.5000 0.7942
Zn ×2 at 0.0000 0.5000 0.0000
Zn ×4 at 0.5000 0.6809 0.0000
Zn ×8 at 0.0000 0.3586 0.3440
Zn ×8 at 0.0000 0.2845 0.1404
Volume 261.9 Å³ per formula unit, formation energy -0.346 eV/atom

---

### Pt
Space group P6_3/mmc (No. 194), 2 atoms in the conventional cell
Cell: a = 2.730 Å, c = 4.663 Å
Pt ×2 at 0.6667 0.3333 0.7500
Volume 15.0 Å³ per formula unit, formation energy 0.054 eV/atom
Same arrangement of atoms: Pr, Ca, Mg, Pu

---

### Pt
Space group Im-3m (No. 229), 2 atoms in the conventional cell
Cell: a = 3.114 Å
Pt ×2 at 0.0000 0.0000 0.0000
Volume 15.1 Å³ per formula unit, formation energy 0.097 eV/atom
Same arrangement of atoms: La, Au, Np, Ti

---

### Pu5Pt3
Space group P6_3/mcm (No. 193), 16 atoms in the conventional cell
Cell: a = 8.563 Å, c = 5.920 Å
Pu ×6 at 0.2532 0.0000 0.2500
Pu ×4 at 0.6667 0.3333 0.5000
Pt ×6 at 0.3890 0.3890 0.2500
Volume 188.0 Å³ per formula unit, formation energy -0.717 eV/atom
Same arrangement of atoms: Lu5Pb3, Nd5Bi3, Y5Pt3, Pr5Sn3

---

### PuPt3
Space group Pm-3m (No. 221), 4 atoms in the conventional cell
Cell: a = 4.103 Å
Pu ×1 at 0.0000 0.0000 0.0000
Pt ×3 at 0.0000 0.5000 0.5000
Volume 69.1 Å³ per formula unit, formation energy -0.787 eV/atom
Same arrangement of atoms: PmTl3, YbIn3, CsLa3, PrPb3

---

### Pu2Pt
Space group Pnma (No. 62), 12 atoms in the conventional cell
Cell: a = 6.986 Å, b = 4.625 Å, c = 8.944 Å
Pu ×4 at 0.1534 0.7500 0.0780
Pu ×4 at 0.4770 0.2500 0.1810
Pt ×4 at 0.7361 0.7500 0.1048
Volume 72.2 Å³ per formula unit, formation energy -0.646 eV/atom

---

Polymorphs of LiZn2Pr2P2O2 (±7 meV/atom)

A) R-3m, 146.7 Å³ per formula unit, relative energy 0 meV/atom; a = 4.082 Å, c = 30.495 Å
   Li: 6 Zn at 2.62 Å, 6 P at 2.82 Å, 2 Pr at 3.65 Å
   Pr: 4 O at 2.32–2.42 Å, 3 P at 3.16 Å, 3 Zn at 3.44 Å, 1 Li at 3.65 Å
   Zn: 4 P at 2.39–2.68 Å, 3 Li at 2.62 Å, 3 Pr at 3.44 Å
   P: 4 Zn at 2.39–2.68 Å, 3 Li at 2.82 Å, 3 Pr at 3.16 Å
   O: 4 Pr at 2.32–2.42 Å

B) R3m, 154.9 Å³ per formula unit, relative energy 109 meV/atom; a = 4.011 Å, c = 33.356 Å
   Li: 1 O at 1.88 Å, 1 Zn at 2.21 Å, 3 P at 2.57 Å
   Pr: 4 O at 2.24–2.62 Å, 3 P at 3.08–3.64 Å, 0 to 3 Zn at 3.60 Å
   Zn: 4 P at 2.38–2.74 Å, 3 Zn at 2.84 Å, 0 to 3 Pr at 3.60 Å, 0 to 1 Li at 2.21 Å
   P: 4 Zn at 2.38–2.74 Å, 0 to 3 Li at 2.57 Å, 3 Pr at 3.08–3.64 Å
   O: 0 to 1 Li at 1.88 Å, 4 Pr at 2.24–2.62 Å

C) R-3m, 142.7 Å³ per formula unit, relative energy 134 meV/atom; a = 3.934 Å, c = 31.949 Å
   Li: 6 O at 2.42 Å
   Pr: 4 O at 2.46–2.59 Å, 3 P at 2.97 Å, 3 Zn at 3.49 Å
   Zn: 4 P at 2.39–2.56 Å, 3 Zn at 2.92 Å, 3 Pr at 3.49 Å
   P: 4 Zn at 2.39–2.56 Å, 3 Pr at 2.97 Å
   O: 3 Li at 2.42 Å, 4 Pr at 2.46–2.59 Å

---

APrZn2, A = Pm, Sm, Dy, Ho and Yb, space group Fm-3m (No. 225) (±1.2 kcal/mol per atom)

PmPrZn2: a 7.273 Å; volume per formula unit 96.2 Å³; formation energy -32 kcal/mol. SmPrZn2: a 7.262 Å; volume per formula unit 95.7 Å³; formation energy -32 kcal/mol. DyPrZn2: a 7.202 Å; volume per formula unit 93.4 Å³; formation energy -32 kcal/mol. HoPrZn2: a 7.188 Å; volume per formula unit 92.9 Å³; formation energy -32 kcal/mol. YbPrZn2: a 7.277 Å; volume per formula unit 96.3 Å³; formation energy -28 kcal/mol.

---

Crystal structure (±0.03 eV per atom)

ZnCu2PrO6
Space group Pmn2_1 (No. 31), 20 atoms in the conventional cell
Cell: a = 7.456 Å, b = 5.339 Å, c = 5.138 Å
Pr ×2 at 0.5000 0.1877 0.0175; neighbours 10 O at 2.19–3.30 Å
Zn ×2 at 0.5000 0.6978 0.4872; neighbours 4 O at 2.04–2.15 Å
Cu ×4 at 0.7495 0.7444 0.0005; neighbours 6 O at 1.92–2.00 Å
O ×2 at 0.0000 0.6899 0.0990; neighbours 2 Cu at 1.96 Å, 1 Zn at 2.15 Å, 2 Pr at 2.25–3.06 Å
O ×4 at 0.6910 0.4485 0.1968; neighbours 2 Cu at 1.92 Å, 1 Pr at 2.19 Å
O ×4 at 0.3092 0.9361 0.3148; neighbours 2 Cu at 1.96–2.00 Å, 1 Zn at 2.10 Å, 2 Pr at 2.48–2.61 Å
O ×2 at 0.0000 0.2101 0.3720; neighbours 2 Cu at 1.99 Å, 1 Zn at 2.04 Å, 2 Pr at 2.25–3.30 Å
Volume 102.3 Å³ per formula unit, formation energy -14.65 eV per formula unit

---

Crystal structures (±1.2 kcal/mol per atom)

### PrZr6P9O36
Space group P-3c1 (No. 165), 104 atoms in the conventional cell
Cell: a = 8.775 Å, c = 23.011 Å
Pr ×2; neighbours 6 O at 2.44 Å
Zr ×4; neighbours 6 O at 2.04–2.10 Å
Zr ×4; neighbours 6 O at 1.99–2.19 Å
Zr ×4; neighbours 6 O at 2.03–2.08 Å
P ×12; neighbours 4 O at 1.51–1.57 Å
P ×6; neighbours 4 O at 1.50–1.54 Å
O ×12; neighbours 1 P at 1.53 Å, 1 Zr at 2.10 Å
O ×12; neighbours 1 P at 1.52 Å, 1 Zr at 2.04 Å
O ×12; neighbours 1 P at 1.57 Å, 1 Zr at 2.19 Å, 1 Pr at 2.44 Å
O ×12; neighbours 1 P at 1.54 Å, 1 Zr at 1.99 Å
O ×12; neighbours 1 P at 1.51 Å, 1 Zr at 2.08 Å
O ×12; neighbours 1 P at 1.50 Å, 1 Zr at 2.03 Å
Volume 767.3 Å³ per formula unit, formation energy -3715 kcal/mol

### OsC2
Space group P6_3/mmc (No. 194), 6 atoms in the conventional cell
Cell: a = 2.853 Å, c = 7.940 Å
Os ×2; neighbours 6 C at 2.08 Å, 6 Os at 2.85 Å
C ×4; neighbours 1 C at 1.43 Å, 3 Os at 2.08 Å
Volume 28.0 Å³ per formula unit, formation energy 44 kcal/mol

### CsNaS
Space group P4/nmm (No. 129), 6 atoms in the conventional cell
Cell: a = 4.749 Å, c = 7.783 Å
Cs ×2; neighbours 6 S at 3.53–4.25 Å
Na ×2; neighbours 4 S at 2.82 Å
S ×2; neighbours 4 Na at 2.82 Å, 6 Cs at 3.53–4.25 Å
Volume 87.8 Å³ per formula unit, formation energy -91 kcal/mol

### Ce4GaSbS9
Space group Aea2 (No. 41), 120 atoms in the conventional cell
Cell: a = 13.793 Å, b = 14.196 Å, c = 14.336 Å
Ce ×8; neighbours 8 S at 2.78–3.68 Å
Ce ×8; neighbours 8 S at 2.78–3.67 Å
Ce ×8; neighbours 8 S at 2.77–3.59 Å
Ce ×8; neighbours 9 S at 2.78–3.75 Å
Ga ×8; neighbours 4 S at 2.28–2.33 Å
Sb ×8; neighbours 4 S at 2.45–2.80 Å
S ×4; neighbours 2 Ga at 2.33 Å, 4 Ce at 3.53–3.59 Å
S ×8; neighbours 1 Ga at 2.28 Å, 4 Ce at 2.93–3.68 Å
S ×8; neighbours 1 Ga at 2.29 Å, 3 Ce at 2.92–2.97 Å
S ×8; neighbours 1 Ga at 2.31 Å, 1 Sb at 2.80 Å, 3 Ce at 2.89–3.75 Å
S ×8; neighbours 4 Ce at 2.77–2.84 Å
S ×8; neighbours 2 Sb at 2.45–2.69 Å, 3 Ce at 2.89–3.67 Å
S ×8; neighbours 1 Sb at 2.46 Å, 4 Ce at 2.84–3.53 Å
S ×8; neighbours 4 Ce at 2.78–2.84 Å
S ×8; neighbours 4 Ce at 2.78–2.81 Å
S ×4; neighbours 4 Ce at 2.82–2.99 Å
Volume 350.9 Å³ per formula unit, formation energy -642 kcal/mol